## Relaxed crystal structures (computed, ±1.2 kcal/mol per atom)

### MnO2
Space group P4/mmm (No. 123), 3 atoms in the conventional cell
Cell: a = 2.827 Å, c = 3.558 Å
Mn ×1 at 0.0000 0.0000 0.0000
O ×1 at 0.0000 0.0000 0.5000
O ×1 at 0.5000 0.5000 0.0000
Volume 28.4 Å³ per formula unit, formation energy -93 kcal/mol

---

### Ac2S3
Space group R-3c (No. 167), 30 atoms in the conventional cell
Cell: a = 7.564 Å, c = 19.290 Å
Ac ×12 at 0.3333 0.6667 0.5240
S ×18 at 0.3772 0.3333 0.5833
Volume 159.3 Å³ per formula unit, formation energy -278 kcal/mol

---

### Li4Mn3NbO8
Space group P1 (No. 1), 32 atoms in the conventional cell
Cell: a = 5.935 Å, b = 6.031 Å, c = 10.441 Å, α = 90.54 °, β = 105.53 °, γ = 118.49 °
Li ×1 at 0.4988 0.2511 0.7491
Li ×1 at 0.5019 0.7543 0.2489
Li ×1 at 0.5412 0.0364 0.0124
Li ×1 at 0.4560 0.4656 0.4855
Li ×1 at 0.9984 0.7507 0.7490
Li ×1 at 0.9991 0.2514 0.2490
Li ×1 at 0.0110 0.4975 0.9893
Li ×1 at 0.9861 0.0040 0.5089
Mn ×1 at 0.9984 0.2507 0.7490
Mn ×1 at 0.4967 0.0014 0.4984
Mn ×1 at 0.5001 0.5002 0.9996
Mn ×1 at 0.9990 0.7507 0.2490
Mn ×1 at 0.4985 0.2512 0.2490
Mn ×1 at 0.4984 0.7508 0.7490
Nb ×1 at 0.9853 0.5174 0.5008
Nb ×1 at 0.0116 0.9841 0.9972
O ×1 at 0.2663 0.1297 0.3593
O ×1 at 0.2270 0.5771 0.8590
O ×1 at 0.7697 0.9243 0.6389
O ×1 at 0.7307 0.3721 0.1386
O ×1 at 0.2439 0.3345 0.1245
O ×1 at 0.2185 0.8511 0.6157
O ×1 at 0.7580 0.6347 0.3859
O ×1 at 0.7892 0.1304 0.8808
O ×1 at 0.7647 0.8861 0.1097
O ×1 at 0.7487 0.3918 0.6155
O ×1 at 0.7781 0.6502 0.8823
O ×1 at 0.7526 0.1666 0.3732
O ×1 at 0.2393 0.8671 0.1120
O ×1 at 0.2075 0.3709 0.6171
O ×1 at 0.2480 0.1096 0.8824
O ×1 at 0.2322 0.6154 0.3885
Volume 156.1 Å³ per formula unit, formation energy -857 kcal/mol

---

### Mg19Ce20Zn81
Space group F-43m (No. 216), 480 atoms in the conventional cell
Cell: a = 20.823 Å
Ce ×16 at 0.4038 0.9038 0.4038
Ce ×16 at 0.1490 0.8510 0.8510
Ce ×24 at 0.2138 0.0000 0.5000
Ce ×24 at 0.9227 0.2500 0.2500
Mg ×48 at 0.3570 0.8570 0.0244
Mg ×24 at 0.2500 0.0820 0.2500
Mg ×4 at 0.5000 0.0000 0.5000
Zn ×48 at 0.5427 0.1335 0.5427
Zn ×96 at 0.4862 0.8685 0.7176
Zn ×16 at 0.8288 0.1712 0.3288
Zn ×16 at 0.9224 0.9224 0.4224
Zn ×16 at 0.2037 0.7963 0.7037
Zn ×16 at 0.0471 0.0471 0.5471
Zn ×48 at 0.3897 0.2018 0.1103
Zn ×16 at 0.6785 0.1785 0.3215
Zn ×48 at 0.6022 0.1022 0.2510
Zn ×4 at 0.7500 0.7500 0.7500
Volume 2257.4 Å³ per formula unit, formation energy -840 kcal/mol

---

### NaFeP3O9
Space group P2_12_12_1 (No. 19), 56 atoms in the conventional cell
Cell: a = 8.585 Å, b = 8.634 Å, c = 8.817 Å
Na ×4 at 0.3804 0.0967 0.3575
Fe ×4 at 0.1067 0.1239 0.5929
P ×4 at 0.5747 0.2155 0.0586
P ×4 at 0.7286 0.0576 0.5599
P ×4 at 0.0572 0.0539 0.1935
O ×4 at 0.0304 0.2096 0.0997
O ×4 at 0.8639 0.1446 0.6214
O ×4 at 0.1276 0.1634 0.8336
O ×4 at 0.6375 0.1320 0.4359
O ×4 at 0.4442 0.1146 0.1083
O ×4 at 0.7177 0.1094 0.0052
O ×4 at 0.1017 0.0977 0.3498
O ×4 at 0.3395 0.0533 0.6077
O ×4 at 0.6150 0.0154 0.6974
Volume 163.4 Å³ per formula unit, formation energy -771 kcal/mol

---

### Mg6FeCo
Space group Amm2 (No. 38), 16 atoms in the conventional cell
Cell: a = 4.751 Å, b = 5.881 Å, c = 10.474 Å
Mg ×4 at 0.0000 0.2496 0.4200
Mg ×4 at 0.5000 0.7479 0.0865
Mg ×2 at 0.5000 0.0000 0.3221
Mg ×2 at 0.5000 0.5000 0.3198
Fe ×2 at 0.0000 0.0000 0.1713
Co ×2 at 0.0000 0.5000 0.1710
Volume 146.3 Å³ per formula unit, formation energy 41 kcal/mol

---

### MgMo2W2Te4S4
Space group R3m (No. 160), 39 atoms in the conventional cell
Cell: a = 3.316 Å, c = 87.664 Å
Mg ×3 at 0.3333 0.6667 0.5644
Te ×3 at 0.3333 0.6667 0.5286
Te ×3 at 0.3333 0.6667 0.5998
Te ×3 at 0.6667 0.3333 0.3093
Te ×3 at 0.3333 0.6667 0.4856
Mo ×3 at 0.3333 0.6667 0.2878
Mo ×3 at 0.3333 0.6667 0.4322
W ×3 at 0.6667 0.3333 0.3634
W ×3 at 0.6667 0.3333 0.5072
S ×3 at 0.3333 0.6667 0.3807
S ×3 at 0.6667 0.3333 0.4150
S ×3 at 0.6667 0.3333 0.4494
S ×3 at 0.3333 0.6667 0.3461
Volume 278.2 Å³ per formula unit, formation energy -132 kcal/mol

---

### Mo3WTe4S4
Space group P3m1 (No. 156), 12 atoms in the conventional cell
Cell: a = 3.320 Å, c = 35.434 Å
Te ×1 at 0.3333 0.6667 0.0446
Te ×1 at 0.3333 0.6667 0.4150
Te ×1 at 0.3333 0.6667 0.1505
Te ×1 at 0.3333 0.6667 0.5210
Mo ×1 at 0.0000 0.0000 0.0975
Mo ×1 at 0.0000 0.0000 0.4680
Mo ×1 at 0.3333 0.6667 0.2828
W ×1 at 0.3333 0.6667 0.6546
S ×1 at 0.0000 0.0000 0.3254
S ×1 at 0.0000 0.0000 0.6973
S ×1 at 0.0000 0.0000 0.2402
S ×1 at 0.0000 0.0000 0.6118
Volume 338.2 Å³ per formula unit, formation energy -147 kcal/mol